# Crystal structures (calculated, ±5 kJ/mol per atom)

NiP4O12
Space group C2/c (No. 15), 68 atoms in the conventional cell
Cell: a = 9.256 Å, b = 12.955 Å, c = 7.194 Å, β = 113.34 °
Ni ×4 at 0.5000 0.3667 0.7500
P ×8 at 0.5464 0.1613 0.5879
P ×8 at 0.8646 0.9192 0.3037
O ×8 at 0.5704 0.1518 0.1154
O ×4 at 0.5000 0.3703 0.2500
O ×8 at 0.6131 0.7316 0.1868
O ×8 at 0.8532 0.8655 0.4839
O ×8 at 0.7113 0.8916 0.1172
O ×8 at 0.8828 0.9654 0.8221
O ×4 at 0.5000 0.8982 0.2500
Volume 198.0 Å³ per formula unit, formation energy -3236 kJ/mol

Zr4TaGe4
Space group P4_1 (No. 76), 36 atoms in the conventional cell
Cell: a = 7.114 Å, c = 13.035 Å
Zr ×4 at 0.9981 0.8365 0.5282
Zr ×4 at 0.6568 0.5030 0.9718
Zr ×4 at 0.6559 0.0024 0.8780
Zr ×4 at 0.8327 0.6707 0.7496
Ta ×4 at 0.5073 0.8418 0.6221
Ge ×4 at 0.7011 0.5394 0.5644
Ge ×4 at 0.9628 0.8015 0.9335
Ge ×4 at 0.6401 0.7909 0.4224
Ge ×4 at 0.6972 0.8675 0.0799
Volume 164.9 Å³ per formula unit, formation energy -755 kJ/mol

Na12Ca2Ta4Si9O36
Space group P3c1 (No. 158), 126 atoms in the conventional cell
Cell: a = 9.100 Å, c = 21.829 Å
Na ×6 at 0.9633 0.6800 0.2400
Na ×6 at 0.6570 0.0013 0.6015
Na ×6 at 0.2986 0.3436 0.9156
Na ×2 at 0.3333 0.6667 0.5024
Na ×2 at 0.0000 0.0000 0.8215
Na ×2 at 0.6667 0.3333 0.1640
Ca ×2 at 0.3333 0.6667 0.3624
Ca ×2 at 0.0000 0.0000 0.6765
Ta ×2 at 0.3333 0.6667 0.6518
Ta ×2 at 0.0000 0.0000 0.9765
Ta ×2 at 0.6667 0.3333 0.0140
Ta ×2 at 0.6667 0.3333 0.3090
Si ×6 at 0.6257 0.6604 0.2562
Si ×6 at 0.3096 0.0021 0.5798
Si ×6 at 0.9452 0.3169 0.9163
O ×6 at 0.5467 0.6633 0.3196
O ×6 at 0.1378 0.6287 0.6970
O ×6 at 0.2603 0.0757 0.6368
O ×6 at 0.8041 0.9803 0.0228
O ×6 at 0.7968 0.2621 0.9677
O ×6 at 0.4695 0.3104 0.3534
O ×6 at 0.3739 0.4873 0.4324
O ×6 at 0.2911 0.8156 0.5906
O ×6 at 0.0284 0.8289 0.7446
O ×6 at 0.9781 0.1552 0.9162
O ×6 at 0.6213 0.1345 0.0679
O ×6 at 0.6450 0.4893 0.2489
Volume 782.7 Å³ per formula unit, formation energy -17545 kJ/mol

NiC4N6
Space group Pnnm (No. 58), 22 atoms in the conventional cell
Cell: a = 5.956 Å, b = 6.901 Å, c = 7.303 Å
Ni ×2 at 0.5000 0.0000 0.5000
C ×8 at 0.7308 0.6485 0.6537
N ×4 at 0.8463 0.2216 0.0000
N ×8 at 0.7901 0.5915 0.2047
Volume 150.1 Å³ per formula unit, formation energy 403 kJ/mol